Relaxed crystal structures (calculated, machine-learned potential, ±0.05 eV/atom)

TbRuGe
Space group Pnma (No. 62), 12 atoms in the conventional cell
Cell: a = 7.034 Å, b = 4.395 Å, c = 7.169 Å
Tb ×4 at 0.9853 0.2500 0.1902
Ge ×4 at 0.7991 0.2500 0.6063
Ru ×4 at 0.3458 0.7500 0.0642
Volume 55.4 Å³ per formula unit, formation energy -0.758 eV/atom

TbRu2Ge2
Space group I4/mmm (No. 139), 10 atoms in the conventional cell
Cell: a = 4.223 Å, c = 9.766 Å
Tb ×2 at 0.0000 0.0000 0.0000
Ge ×4 at 0.5000 0.5000 0.8697
Ru ×4 at 0.5000 0.0000 0.7500
Volume 87.1 Å³ per formula unit, formation energy -0.698 eV/atom
Same arrangement of atoms: YNi2P2, SrPd2As2, LaNi2Si2, DyPd2Ge2

Tb3Ru2Ge3
Space group Cmcm (No. 63), 32 atoms in the conventional cell
Cell: a = 4.233 Å, b = 10.767 Å, c = 13.914 Å
Tb ×8 at 0.0000 0.0788 0.8867
Tb ×4 at 0.0000 0.3568 0.7500
Ge ×8 at 0.0000 0.3837 0.9591
Ge ×4 at 0.5000 0.1667 0.7500
Ru ×8 at 0.0000 0.2152 0.4182
Volume 158.5 Å³ per formula unit, formation energy -0.830 eV/atom

Tm3Ru2Ge3
Space group Cmcm (No. 63), 32 atoms in the conventional cell
Cell: a = 4.201 Å, b = 10.595 Å, c = 13.698 Å
Tm ×8 at 0.0000 0.0778 0.3867
Tm ×4 at 0.0000 0.3544 0.2500
Ge ×8 at 0.0000 0.3857 0.4592
Ge ×4 at 0.5000 0.1624 0.2500
Ru ×8 at 0.0000 0.2139 0.9172
Volume 152.4 Å³ per formula unit, formation energy -0.848 eV/atom

Tm3Ru4Ge13
Space group Pm-3n (No. 223), 40 atoms in the conventional cell
Cell: a = 8.898 Å
Tm ×6 at 0.0000 0.5000 0.7500
Ge ×2 at 0.5000 0.5000 0.5000
Ge ×24 at 0.8005 0.3539 0.5000
Ru ×8 at 0.7500 0.2500 0.7500
Volume 352.2 Å³ per formula unit, formation energy -0.459 eV/atom
Same arrangement of atoms: Y3Ru4Ge13, Y3Os4Ge13, Pr3Ru4Ge13, Sm3Ir4Ge13

VRu2Ge
Space group Fm-3m (No. 225), 16 atoms in the conventional cell
Cell: a = 5.969 Å
V ×4 at 0.5000 0.0000 0.5000
Ge ×4 at 0.5000 0.5000 0.5000
Ru ×8 at 0.2500 0.2500 0.7500
Volume 53.2 Å³ per formula unit, formation energy -0.400 eV/atom
Same arrangement of atoms: MgDyAg2, TiTc2Si, NaPd2Hg, TiAu2Al

Y3Ru4Ge13
Space group Pm-3n (No. 223), 40 atoms in the conventional cell
Cell: a = 8.938 Å
Y ×6 at 0.0000 0.5000 0.7500
Ge ×24 at 0.5000 0.2016 0.3538
Ge ×2 at 0.0000 0.0000 0.0000
Ru ×8 at 0.7500 0.7500 0.7500
Volume 357.1 Å³ per formula unit, formation energy -0.473 eV/atom
Same arrangement of atoms: Sm3Os4Ge13, Ho3Co4Ge13, Nd3Os4Ge13, Eu3Os4Ge13

Yb2Ru3Ge4
Space group C2/c (No. 15), 72 atoms in the conventional cell
Cell: a = 19.915 Å, b = 5.495 Å, c = 13.905 Å, β = 128.67 °
Yb ×8 at 0.5691 0.8651 0.6420
Yb ×8 at 0.6628 0.3778 0.8577
Ge ×8 at 0.1112 0.1459 0.1030
Ge ×8 at 0.7650 0.3775 0.6037
Ge ×4 at 0.5000 0.8802 0.2500
Ge ×8 at 0.1704 0.7366 0.0661
Ge ×4 at 0.5000 0.6301 0.7500
Ru ×8 at 0.4813 0.6212 0.0875
Ru ×8 at 0.2401 0.4001 0.2205
Ru ×8 at 0.6243 0.1327 0.4360
Volume 148.5 Å³ per formula unit, formation energy -0.581 eV/atom